Relaxed crystal structures (computed, ±0.03 eV per atom)

La7SmMn4Fe4O20
Space group P1 (No. 1), 144 atoms in the conventional cell
Cell: a = 10.940 Å, b = 11.522 Å, c = 17.772 Å, α = 71.10 °, β = 73.46 °, γ = 89.98 °
La: neighbours 8 O at 2.33–3.35 Å
Sm: neighbours 8 O at 2.29–3.29 Å
Mn: neighbours 4 O at 1.99–2.11 Å
Fe: neighbours 6 O at 1.98–2.28 Å
O: neighbours 0 to 2 Fe at 1.98–2.28 Å, 1 to 4 La at 2.33–3.35 Å, 0 to 2 Sm at 2.29–3.29 Å, 0 to 2 Mn at 1.99–2.11 Å
Volume 505.3 Å³ per formula unit, formation energy -100.37 eV per formula unit

SrLaMnFeO6
Space group Pc (No. 7), 20 atoms in the conventional cell
Cell: a = 5.478 Å, b = 5.428 Å, c = 9.415 Å, β = 125.48 °
Sr ×2 at 0.7490 0.2515 0.2497; neighbours 12 O at 2.50–2.98 Å
La ×2 at 0.2537 0.7523 0.2502; neighbours 12 O at 2.45–3.03 Å
Mn ×2 at 0.4997 0.7500 0.9997; neighbours 6 O at 1.89 Å
Fe ×2 at 0.0003 0.2503 0.9999; neighbours 6 O at 1.97 Å
O ×2 at 0.8005 0.7496 0.2445; neighbours 1 Mn at 1.90 Å, 1 Fe at 1.98 Å, 2 La at 2.45–3.03 Å, 2 Sr at 2.72–2.74 Å
O ×2 at 0.2113 0.2492 0.2555; neighbours 1 Mn at 1.89 Å, 1 Fe at 1.97 Å, 2 Sr at 2.50–2.98 Å, 2 La at 2.71–2.74 Å
O ×2 at 0.2811 0.9941 0.0262; neighbours 1 Mn at 1.90 Å, 1 Fe at 1.98 Å, 2 La at 2.56–2.87 Å, 2 Sr at 2.59–2.87 Å
O ×2 at 0.7114 0.5011 0.4736; neighbours 1 Mn at 1.90 Å, 1 Fe at 1.98 Å, 2 La at 2.54–2.92 Å, 2 Sr at 2.61–2.83 Å
O ×2 at 0.2764 0.4889 0.5265; neighbours 1 Mn at 1.90 Å, 1 Fe at 1.98 Å, 2 La at 2.54–2.91 Å, 2 Sr at 2.61–2.84 Å
O ×2 at 0.7168 0.9959 0.9740; neighbours 1 Mn at 1.89 Å, 1 Fe at 1.98 Å, 2 La at 2.56–2.88 Å, 2 Sr at 2.59–2.86 Å
Volume 114.0 Å³ per formula unit, formation energy -27.20 eV per formula unit

Sr3La7Mn9FeO30
Space group C2 (No. 5), 200 atoms in the conventional cell
Cell: a = 9.401 Å, b = 5.499 Å, c = 44.749 Å, β = 93.99 °
Sr ×4 at 0.2578 0.5725 0.2535; neighbours 12 O at 2.52–3.02 Å
Sr ×4 at 0.9540 0.5741 0.3518; neighbours 12 O at 2.52–2.98 Å
Sr ×4 at 0.6513 0.5726 0.4504; neighbours 12 O at 2.51–2.99 Å
La ×4 at 0.6057 0.5761 0.3029; neighbours 12 O at 2.47–3.03 Å
La ×4 at 0.3022 0.5757 0.4014; neighbours 12 O at 2.45–3.05 Å
La ×2 at 0.0000 0.5767 0.5000; neighbours 12 O at 2.43–3.07 Å
La ×4 at 0.4409 0.5728 0.8462; neighbours 12 O at 2.43–3.16 Å
La ×4 at 0.1471 0.5757 0.9489; neighbours 12 O at 2.41–3.12 Å
La ×4 at 0.0909 0.5770 0.7949; neighbours 12 O at 2.45–3.12 Å
La ×4 at 0.7938 0.5821 0.8977; neighbours 12 O at 2.42–3.12 Å
La ×2 at 0.5000 0.5829 0.0000; neighbours 12 O at 2.41–3.11 Å
Mn ×4 at 0.5831 0.5764 0.2278; neighbours 6 O at 1.92–2.00 Å
Mn ×4 at 0.2798 0.5745 0.3268; neighbours 6 O at 1.94–1.96 Å
Mn ×4 at 0.9767 0.5724 0.4255; neighbours 6 O at 1.87–1.94 Å
Mn ×4 at 0.9317 0.5727 0.2775; neighbours 6 O at 1.92–1.97 Å
Mn ×4 at 0.6283 0.5732 0.3762; neighbours 6 O at 1.91–1.94 Å
Mn ×4 at 0.7659 0.5708 0.8226; neighbours 6 O at 1.93–2.01 Å
Mn ×4 at 0.4704 0.5782 0.9236; neighbours 6 O at 1.93–2.02 Å
Mn ×4 at 0.1767 0.5793 0.0255; neighbours 6 O at 1.92–2.02 Å
Mn ×4 at 0.1170 0.5786 0.8730; neighbours 6 O at 1.93–2.00 Å
Fe ×4 at 0.6742 0.5738 0.5244; neighbours 6 O at 1.93–2.02 Å
O ×4 at 0.0235 0.3216 0.2549; neighbours 2 Mn at 1.92–1.95 Å, 2 Sr at 2.60–2.85 Å, 2 La at 2.61–2.79 Å
O ×4 at 0.1055 0.6268 0.3019; neighbours 2 Mn at 1.92–1.94 Å, 2 La at 2.47–3.03 Å, 2 Sr at 2.70–2.75 Å
O ×4 at 0.8738 0.3185 0.3034; neighbours 2 Mn at 1.92–1.95 Å, 2 La at 2.56–2.89 Å, 2 Sr at 2.65–2.77 Å
O ×4 at 0.9921 0.8191 0.2492; neighbours 2 Mn at 1.94–1.97 Å, 2 La at 2.46–2.93 Å, 2 Sr at 2.63–2.84 Å
O ×4 at 0.2206 0.8291 0.3538; neighbours 2 Mn at 1.92–1.95 Å, 2 Sr at 2.58–2.87 Å, 2 La at 2.62–2.80 Å
O ×4 at 0.7604 0.5302 0.2511; neighbours 2 Mn at 1.92–1.94 Å, 2 Sr at 2.52–2.98 Å, 2 La at 2.58–2.83 Å
O ×4 at 0.8022 0.6297 0.4006; neighbours 2 Mn at 1.93–1.94 Å, 2 La at 2.45–3.05 Å, 2 Sr at 2.71–2.74 Å
O ×4 at 0.8358 0.8167 0.2997; neighbours 2 Mn at 1.93–1.96 Å, 2 La at 2.55–2.91 Å, 2 Sr at 2.57–2.84 Å
O ×4 at 0.0727 0.8122 0.4021; neighbours 2 Mn at 1.94 Å, 2 La at 2.52–2.93 Å, 2 Sr at 2.66–2.77 Å
O ×4 at 0.1865 0.3215 0.3494; neighbours 2 Mn at 1.92–1.96 Å, 2 La at 2.55–2.86 Å, 2 Sr at 2.60–2.86 Å
O ×4 at 0.9215 0.8199 0.4511; neighbours 1 Mn at 1.88 Å, 1 Fe at 2.02 Å, 2 Sr at 2.57–2.88 Å, 2 La at 2.62–2.80 Å
O ×4 at 0.4569 0.5318 0.3510; neighbours 2 Mn at 1.91–1.94 Å, 2 Sr at 2.52–2.98 Å, 2 La at 2.66–2.78 Å
O ×2 at 0.5000 0.6353 0.5000; neighbours 2 Fe at 1.93 Å, 2 La at 2.43–3.07 Å, 2 Sr at 2.74 Å
O ×4 at 0.0292 0.3145 0.3986; neighbours 2 Mn at 1.94 Å, 2 La at 2.52–2.94 Å, 2 Sr at 2.59–2.84 Å
O ×4 at 0.2754 0.3092 0.5016; neighbours 2 Fe at 1.94 Å, 2 La at 2.47–2.97 Å, 2 Sr at 2.64–2.82 Å
O ×4 at 0.8843 0.3336 0.4470; neighbours 1 Mn at 1.88 Å, 1 Fe at 2.02 Å, 2 La at 2.56–2.87 Å, 2 Sr at 2.57–2.89 Å
O ×4 at 0.1477 0.5286 0.4487; neighbours 1 Mn at 1.87 Å, 1 Fe at 2.01 Å, 2 Sr at 2.51–2.99 Å, 2 La at 2.66–2.78 Å
O ×4 at 0.0891 0.1319 0.7990; neighbours 2 Mn at 1.93–1.97 Å, 3 La at 2.45–3.06 Å, 1 Sr at 2.86 Å
O ×4 at 0.8623 0.8299 0.8022; neighbours 2 Mn at 1.95–2.00 Å, 3 La at 2.45–2.89 Å, 1 Sr at 3.02 Å
O ×4 at 0.2083 0.3125 0.8531; neighbours 2 Mn at 1.94–2.01 Å, 4 La at 2.45–3.12 Å
O ×4 at 0.2940 0.6423 0.8988; neighbours 2 Mn at 1.96–1.99 Å, 4 La at 2.42–3.08 Å
O ×4 at 0.8274 0.3229 0.7956; neighbours 2 Mn at 1.94 Å, 3 La at 2.60–2.85 Å, 1 Sr at 2.67 Å
O ×4 at 0.0629 0.3461 0.9046; neighbours 2 Mn at 1.94–2.00 Å, 4 La at 2.44–3.16 Å
O ×4 at 0.1703 0.8098 0.8428; neighbours 2 Mn at 1.95 Å, 4 La at 2.56–3.04 Å
O ×4 at 0.9132 0.3117 0.9555; neighbours 2 Mn at 1.93–2.02 Å, 4 La at 2.45–3.12 Å
O ×4 at 0.9362 0.5135 0.8496; neighbours 2 Mn at 1.96 Å, 4 La at 2.43–3.08 Å
O ×2 at 0.0000 0.6442 0.0000; neighbours 2 Mn at 1.98 Å, 4 La at 2.41–3.09 Å
O ×4 at 0.0280 0.8453 0.8927; neighbours 2 Mn at 1.93–1.99 Å, 4 La at 2.52–3.06 Å
O ×4 at 0.2665 0.8467 0.0065; neighbours 2 Mn at 1.92–2.02 Å, 4 La at 2.45–3.12 Å
O ×4 at 0.8799 0.8114 0.9428; neighbours 2 Mn at 1.93–2.01 Å, 4 La at 2.47–3.11 Å
O ×4 at 0.6457 0.5141 0.9495; neighbours 2 Mn at 1.98 Å, 4 La at 2.41–3.09 Å
Volume 577.0 Å³ per formula unit, formation energy -143.05 eV per formula unit